Crystal structures (calculated, ±0.7 kcal/mol per atom)

NaSe
Space group P6_3/mmc (No. 194), 8 atoms in the conventional cell
Cell: a = 4.629 Å, c = 10.719 Å
Na ×2 at 0.0000 0.0000 0.0000; neighbours 6 Se at 3.05 Å
Na ×2 at 0.3333 0.6667 0.2500; neighbours 6 Se at 2.94 Å
Se ×4 at 0.3333 0.6667 0.6367; neighbours 1 Se at 2.43 Å, 6 Na at 2.94–3.05 Å
Volume 49.7 Å³ per formula unit, formation energy -46 kcal/mol
Same arrangement of atoms: NaS

EuSb2S4
Space group Pnma (No. 62), 28 atoms in the conventional cell
Cell: a = 11.570 Å, b = 4.011 Å, c = 14.226 Å
Eu ×4 at 0.2777 0.7500 0.8390; neighbours 8 S at 2.95–3.29 Å
Sb ×4 at 0.0657 0.7500 0.1059; neighbours 3 S at 2.45–2.61 Å
Sb ×4 at 0.1241 0.7500 0.5736; neighbours 4 S at 2.52–2.83 Å
S ×4 at 0.3120 0.7500 0.4825; neighbours 1 Sb at 2.53 Å, 2 Eu at 3.04 Å
S ×4 at 0.2516 0.7500 0.1889; neighbours 1 Sb at 2.45 Å, 2 Eu at 2.95 Å
S ×4 at 0.0466 0.7500 0.4080; neighbours 3 Sb at 2.52–2.83 Å, 2 Eu at 3.02 Å
S ×4 at 0.0102 0.7500 0.7948; neighbours 2 Sb at 2.61 Å, 2 Eu at 3.16–3.29 Å
Volume 165.0 Å³ per formula unit, formation energy -145 kcal/mol

* * *

Crystal structures (±0.07 eV/atom)

CsZr2P3O12
Space group R-3c (No. 167), 108 atoms in the conventional cell
Cell: a = 8.568 Å, c = 24.972 Å
Cs ×6; neighbours 12 O at 3.06–3.47 Å
Zr ×12; neighbours 6 O at 2.07 Å
P ×18; neighbours 4 O at 1.53 Å
O ×36; neighbours 1 P at 1.53 Å, 1 Zr at 2.07 Å, 1 Cs at 3.06 Å
O ×36; neighbours 1 P at 1.53 Å, 1 Zr at 2.07 Å, 1 Cs at 3.47 Å
Volume 264.6 Å³ per formula unit, formation energy -3.069 eV/atom
Same arrangement of atoms: RbZr2As3O12, RbTi2P3O12, KTi2P3O12

Mg2Sn
Space group P4/nmm (No. 129), 6 atoms in the conventional cell
Cell: a = 4.394 Å, c = 7.320 Å
Mg ×2; neighbours 5 Sn at 2.87–3.17 Å, 4 Mg at 3.35 Å
Mg ×2; neighbours 4 Sn at 2.92 Å, 8 Mg at 3.11–3.35 Å
Sn ×2; neighbours 9 Mg at 2.87–3.17 Å
Volume 70.7 Å³ per formula unit, formation energy -0.207 eV/atom

U3Ru4Al12
Space group P6_3/mmc (No. 194), 38 atoms in the conventional cell
Cell: a = 8.781 Å, c = 9.400 Å
U ×6; neighbours 11 Al at 2.98–3.20 Å, 6 Ru at 3.32–3.80 Å, 2 U at 3.62 Å
Al ×12; neighbours 3 Ru at 2.57–2.67 Å, 6 Al at 2.75–2.95 Å, 3 U at 3.12–3.20 Å
Al ×6; neighbours 2 Ru at 2.53 Å, 8 Al at 2.76–2.97 Å, 2 U at 3.03 Å
Al ×4; neighbours 3 Ru at 2.54 Å, 6 Al at 2.75–2.97 Å, 3 U at 3.03 Å
Al ×2; neighbours 2 Ru at 2.35 Å, 6 Al at 2.95 Å, 3 U at 2.98 Å
Ru ×2; neighbours 8 Al at 2.35–2.57 Å, 6 U at 3.80 Å
Ru ×6; neighbours 8 Al at 2.53–2.67 Å, 4 U at 3.32 Å
Volume 313.8 Å³ per formula unit, formation energy -0.546 eV/atom
Same arrangement of atoms: Tm3Ru4Al12, Tb3Os4Al12, Er3Os4Al12, Sm3Ru4Al12

Mn12O5F19
Space group P1 (No. 1), 36 atoms in the conventional cell
Cell: a = 4.752 Å, b = 5.629 Å, c = 15.834 Å, α = 90.31 °, β = 90.30 °, γ = 93.42 °
Mn ×1; neighbours 1 O at 2.02 Å, 5 F at 2.08–2.21 Å
Mn ×1; neighbours 5 F at 2.03–2.25 Å, 1 O at 2.11 Å
Mn ×1; neighbours 2 O at 1.91 Å, 4 F at 1.96–2.20 Å
Mn ×1; neighbours 1 O at 1.80 Å, 5 F at 1.96–2.08 Å
Mn ×1; neighbours 1 O at 1.99 Å, 5 F at 2.09–2.20 Å
Mn ×1; neighbours 5 F at 2.02–2.22 Å, 1 O at 2.12 Å
Mn ×1; neighbours 1 O at 2.03 Å, 5 F at 2.04–2.26 Å
Mn ×1; neighbours 5 F at 2.03–2.23 Å, 1 O at 2.09 Å
Mn ×1; neighbours 5 F at 2.03–2.21 Å, 1 O at 2.07 Å
Mn ×1; neighbours 2 O at 1.89–1.92 Å, 4 F at 1.96–2.18 Å
Mn ×1; neighbours 1 O at 1.76 Å, 5 F at 1.96–2.11 Å
Mn ×1; neighbours 2 O at 1.78–1.90 Å, 4 F at 1.97–2.20 Å
O ×1; neighbours 3 Mn at 1.89–2.11 Å
O ×1; neighbours 3 Mn at 1.80–2.12 Å
O ×1; neighbours 3 Mn at 1.78–2.03 Å
O ×1; neighbours 3 Mn at 1.91–2.09 Å
O ×1; neighbours 3 Mn at 1.76–2.07 Å
F ×1; neighbours 3 Mn at 2.05–2.13 Å
F ×1; neighbours 3 Mn at 1.99–2.20 Å
F ×1; neighbours 3 Mn at 1.96–2.22 Å
F ×1; neighbours 3 Mn at 1.96–2.21 Å
F ×1; neighbours 3 Mn at 2.11–2.18 Å
F ×1; neighbours 3 Mn at 2.11–2.13 Å
F ×1; neighbours 3 Mn at 2.03–2.13 Å
F ×1; neighbours 3 Mn at 2.04–2.21 Å
F ×1; neighbours 3 Mn at 1.98–2.12 Å
F ×1; neighbours 3 Mn at 1.96–2.21 Å
F ×1; neighbours 3 Mn at 1.97–2.23 Å
F ×1; neighbours 3 Mn at 2.04–2.19 Å
F ×1; neighbours 3 Mn at 1.96–2.26 Å
F ×1; neighbours 3 Mn at 2.02–2.25 Å
F ×1; neighbours 3 Mn at 1.96–2.14 Å
F ×1; neighbours 3 Mn at 2.00–2.11 Å
F ×1; neighbours 3 Mn at 2.04–2.11 Å
F ×1; neighbours 3 Mn at 2.10–2.20 Å
F ×1; neighbours 3 Mn at 2.08–2.16 Å
Volume 422.8 Å³ per formula unit, formation energy -2.665 eV/atom